## Crystal structures (computed, machine-learned potential, ±0.05 eV/atom)

TcPtAl2
Space group Fm-3m (No. 225), 16 atoms in the conventional cell
Cell: a = 6.026 Å
Al ×8 at 0.2500 0.7500 0.2500
Tc ×4 at 0.0000 0.5000 0.5000
Pt ×4 at 0.0000 0.0000 0.5000
Volume 54.7 Å³ per formula unit, formation energy -0.756 eV/atom

---

Ti6Pt7Al16
Space group Fm-3m (No. 225), 116 atoms in the conventional cell
Cell: a = 12.128 Å
Ti ×24 at 0.3250 0.0000 0.0000
Al ×32 at 0.8404 0.3404 0.8404
Al ×32 at 0.1200 0.1200 0.1200
Pt ×24 at 0.0000 0.7500 0.7500
Pt ×4 at 0.0000 0.0000 0.0000
Volume 446.0 Å³ per formula unit, formation energy -0.825 eV/atom


## Crystal structure (±0.07 eV/atom)

### PuAl3
Space group P6_3/mmc (No. 194), 24 atoms in the conventional cell
Cell: a = 6.038 Å, c = 14.415 Å
Pu ×2 at 0.0000 0.0000 0.7500; neighbours 12 Al at 2.98–3.02 Å, 6 Pu at 4.19 Å
Pu ×4 at 0.6667 0.3333 0.5882; neighbours 12 Al at 2.99–3.02 Å, 7 Pu at 4.19–4.67 Å
Al ×6 at 0.0254 0.5127 0.7500; neighbours 6 Al at 2.79–2.93 Å, 4 Pu at 2.99–3.02 Å
Al ×12 at 0.3367 0.1683 0.0828; neighbours 6 Al at 2.93–2.99 Å, 4 Pu at 2.98–3.02 Å
Volume 75.9 Å³ per formula unit, formation energy -0.429 eV/atom